# Relaxed crystal structures (calculated, ±0.05 eV/atom)

### Rb2HgSe
Space group Fm-3m (No. 225), 16 atoms in the conventional cell
Cell: a = 8.149 Å
Rb ×8 at 0.2500 0.2500 0.2500; neighbours 4 Se at 3.53 Å, 4 Hg at 3.53 Å
Hg ×4 at 0.0000 0.0000 0.0000; neighbours 8 Rb at 3.53 Å
Se ×4 at 0.5000 0.5000 0.5000; neighbours 8 Rb at 3.53 Å
Volume 135.3 Å³ per formula unit, formation energy −0.874 eV/atom

### Sr2Cu2DyGaO7
Space group Ima2 (No. 46), 52 atoms in the conventional cell
Cell: a = 22.700 Å, b = 5.467 Å, c = 5.370 Å
Sr ×8 at 0.8494 0.5158 0.0028; neighbours 9 O at 2.45–3.12 Å
Dy ×4 at 0.0000 0.0000 0.4995; neighbours 8 O at 2.36–2.42 Å
Ga ×4 at 0.7500 0.0707 0.0426; neighbours 4 O at 1.83–1.89 Å
Cu ×8 at 0.5726 0.4992 0.4994; neighbours 5 O at 1.92–2.36 Å
O ×8 at 0.5618 0.7477 0.7514; neighbours 2 Cu at 1.93 Å, 2 Dy at 2.36–2.39 Å, 2 Sr at 2.74 Å
O ×8 at 0.8241 0.9562 0.9770; neighbours 1 Ga at 1.83 Å, 1 Cu at 2.36 Å, 4 Sr at 2.48–3.12 Å
O ×8 at 0.5646 0.2486 0.7477; neighbours 2 Cu at 1.92 Å, 2 Dy at 2.40–2.42 Å, 2 Sr at 2.76–2.80 Å
O ×4 at 0.7500 0.1185 0.3915; neighbours 2 Ga at 1.88 Å, 2 Sr at 2.45 Å
Volume 166.6 Å³ per formula unit, formation energy −2.454 eV/atom

### NdPt3
Space group Pm-3m (No. 221), 4 atoms in the conventional cell
Cell: a = 4.124 Å
Nd ×1 at 0.5000 0.5000 0.5000; neighbours 12 Pt at 2.92 Å, 6 Nd at 4.12 Å
Pt ×3 at 0.0000 0.0000 0.5000; neighbours 4 Nd at 2.92 Å, 8 Pt at 2.92 Å
Volume 70.1 Å³ per formula unit, formation energy −0.875 eV/atom
Same arrangement of atoms: EuIn3, TbPd3, UPb3, NpAl3